Crystal structures (calculated, from a machine-learned potential, ±0.03 eV/atom)

### Na42Ca8Nb16Si33S3O144
Space group P1 (No. 1), 246 atoms in the conventional cell
Cell: a = 9.034 Å, b = 15.704 Å, c = 22.022 Å, α = 90.09 °, β = 90.34 °, γ = 90.18 °
Na: neighbours 5 to 8 O at 2.19–3.05 Å
Ca: neighbours 6 O at 2.14–2.51 Å
Nb: neighbours 6 O at 1.85–2.31 Å
Si: neighbours 4 O at 1.56–1.72 Å
S: neighbours 4 O at 1.43–1.50 Å
O: neighbours 0 to 1 S at 1.43–1.50 Å, 0 to 1 Nb at 1.85–2.31 Å, 0 to 3 Na at 2.19–3.05 Å, 0 to 1 Si at 1.56–1.72 Å, 0 to 1 Ca at 2.14–2.51 Å
Volume 3124.3 Å³ per formula unit, formation energy -2.778 eV/atom

### Na10Ca4Nb4Si7S5O48
Space group P1 (No. 1), 234 atoms in the conventional cell
Cell: a = 9.180 Å, b = 15.147 Å, c = 23.021 Å, α = 88.53 °, β = 89.81 °, γ = 89.54 °
Na: neighbours 4 to 9 O at 2.18–3.05 Å
Ca: neighbours 6 O at 2.11–2.69 Å
Nb: neighbours 6 O at 1.82–2.35 Å
Si: neighbours 4 O at 1.54–1.78 Å
S: neighbours 4 O at 1.43–1.53 Å
O: neighbours 0 to 1 Si at 1.54–1.78 Å, 0 to 1 Ca at 2.11–2.69 Å, 0 to 4 Na at 2.18–3.05 Å, 0 to 1 S at 1.43–1.53 Å, 0 to 1 Nb at 1.82–2.35 Å
Volume 1066.6 Å³ per formula unit, formation energy -2.509 eV/atom

### Na12Ca4Nb2Si6S3O36
Space group Cc (No. 9), 252 atoms in the conventional cell
Cell: a = 15.747 Å, b = 9.228 Å, c = 22.326 Å, β = 90.41 °
Na: neighbours 5 to 8 O at 2.18–3.05 Å
Ca: neighbours 6 to 7 O at 2.17–2.81 Å
Nb: neighbours 6 O at 1.87–2.28 Å
Si: neighbours 4 O at 1.57–1.73 Å
S: neighbours 4 O at 1.45–1.49 Å
O: neighbours 0 to 1 Si at 1.57–1.73 Å, 0 to 2 Ca at 2.17–2.81 Å, 0 to 4 Na at 2.18–3.05 Å, 0 to 1 S at 1.45–1.49 Å, 0 to 1 Nb at 1.87–2.28 Å
Volume 811.0 Å³ per formula unit, formation energy -2.616 eV/atom

### Na6Ca16Nb8Si3S33O144
Space group P1 (No. 1), 210 atoms in the conventional cell
Cell: a = 8.759 Å, b = 15.049 Å, c = 23.498 Å, α = 89.83 °, β = 89.79 °, γ = 89.60 °
Na: neighbours 4 to 6 O at 2.14–2.90 Å
Ca: neighbours 6 to 8 O at 2.15–3.05 Å
Nb: neighbours 6 O at 1.77–2.13 Å
Si: neighbours 4 O at 1.55–1.78 Å
S: neighbours 4 O at 1.43–1.61 Å
O: neighbours 0 to 1 S at 1.43–1.61 Å, 0 to 2 Ca at 2.15–3.05 Å, 0 to 1 Si at 1.55–1.78 Å, 0 to 1 Na at 2.14–2.90 Å, 0 to 1 Nb at 1.77–2.13 Å
Volume 3097.5 Å³ per formula unit, formation energy -2.192 eV/atom

### Na12Ca10Nb2Si3S15O72
Space group P1 (No. 1), 114 atoms in the conventional cell
Cell: a = 8.978 Å, b = 9.073 Å, c = 22.476 Å, α = 90.54 °, β = 90.29 °, γ = 119.51 °
Na: neighbours 6 to 9 O at 2.21–3.05 Å
Ca: neighbours 6 to 8 O at 2.15–3.09 Å
Nb: neighbours 6 O at 1.78–2.08 Å
Si: neighbours 4 O at 1.58–1.79 Å
S: neighbours 4 O at 1.44–1.56 Å
O: neighbours 0 to 1 Si at 1.58–1.79 Å, 0 to 2 Ca at 2.15–3.09 Å, 0 to 1 S at 1.44–1.56 Å, 0 to 3 Na at 2.21–3.05 Å, 0 to 1 Nb at 1.78–2.08 Å
Volume 1593.0 Å³ per formula unit, formation energy -2.346 eV/atom

### Na42Ca20Nb4Si15S21O144
Space group P1 (No. 1), 246 atoms in the conventional cell
Cell: a = 9.262 Å, b = 15.874 Å, c = 21.771 Å, α = 91.24 °, β = 90.09 °, γ = 90.12 °
Na: neighbours 5 to 8 O at 2.14–3.04 Å
Ca: neighbours 6 to 8 O at 2.17–3.10 Å
Nb: neighbours 6 O at 1.81–2.28 Å
Si: neighbours 4 O at 1.58–1.82 Å
S: neighbours 4 O at 1.45–1.53 Å
O: neighbours 0 to 1 Si at 1.58–1.82 Å, 0 to 2 Ca at 2.17–3.10 Å, 0 to 4 Na at 2.14–3.04 Å, 0 to 1 S at 1.45–1.53 Å, 0 to 1 Nb at 1.81–2.28 Å
Volume 3199.9 Å³ per formula unit, formation energy -2.507 eV/atom

* * *

Crystal structures (±0.03 eV per atom)

Na9CaNb5Si9O36
Space group P1 (No. 1), 360 atoms in the conventional cell
Cell: a = 8.983 Å, b = 22.060 Å, c = 23.684 Å, α = 90.00 °, β = 79.11 °, γ = 89.99 °
Na: neighbours 5 to 8 O at 2.27–3.05 Å
Ca: neighbours 6 O at 2.15–2.40 Å
Nb: neighbours 6 O at 1.85–2.11 Å
Si: neighbours 4 O at 1.57–1.68 Å
O: neighbours 1 Si at 1.57–1.68 Å, 0 to 1 Nb at 1.85–2.11 Å, 0 to 3 Na at 2.27–3.05 Å, 0 to 1 Ca at 2.15–2.40 Å
Volume 768.1 Å³ per formula unit, formation energy −171.89 eV per formula unit

Na12Ca2Nb4Si9O36
Space group P3c1 (No. 158), 126 atoms in the conventional cell
Cell: a = 9.103 Å, c = 21.792 Å
Na ×6 at 0.9623 0.6793 0.2399; neighbours 7 O at 2.37–2.88 Å
Na ×6 at 0.6562 0.0008 0.6006; neighbours 5 O at 2.29–2.89 Å
Na ×6 at 0.2981 0.3430 0.9162; neighbours 7 O at 2.28–2.67 Å
Na ×2 at 0.3333 0.6667 0.5033; neighbours 6 O at 2.40–2.47 Å
Na ×2 at 0.0000 0.0000 0.8221; neighbours 6 O at 2.39–2.55 Å
Na ×2 at 0.6667 0.3333 0.1634; neighbours 6 O at 2.40–2.65 Å
Ca ×2 at 0.3333 0.6667 0.3629; neighbours 6 O at 2.17–2.40 Å
Ca ×2 at 0.0000 0.0000 0.6765; neighbours 6 O at 2.26–2.28 Å
Nb ×2 at 0.3333 0.6667 0.6524; neighbours 6 O at 1.90–2.09 Å
Nb ×2 at 0.0000 0.0000 0.9767; neighbours 6 O at 1.97–2.02 Å
Nb ×2 at 0.6667 0.3333 0.0136; neighbours 6 O at 1.89–2.02 Å
Nb ×2 at 0.6667 0.3333 0.3088; neighbours 6 O at 1.95–2.02 Å
Si ×6 at 0.6261 0.6605 0.2566; neighbours 4 O at 1.56–1.71 Å
Si ×6 at 0.3100 0.0025 0.5799; neighbours 4 O at 1.58–1.69 Å
Si ×6 at 0.9454 0.3169 0.9162; neighbours 4 O at 1.58–1.66 Å
O ×6 at 0.5461 0.6621 0.3200; neighbours 1 Si at 1.56 Å, 1 Ca at 2.17 Å, 1 Na at 2.28 Å
O ×6 at 0.1390 0.6295 0.6973; neighbours 1 Si at 1.71 Å, 1 Nb at 1.90 Å, 2 Na at 2.53–2.88 Å
O ×6 at 0.2603 0.0765 0.6367; neighbours 1 Si at 1.58 Å, 1 Ca at 2.28 Å, 2 Na at 2.29–2.38 Å
O ×6 at 0.8055 0.9819 0.0226; neighbours 1 Si at 1.69 Å, 1 Nb at 1.97 Å, 1 Na at 2.63 Å
O ×6 at 0.7958 0.2615 0.9675; neighbours 1 Si at 1.64 Å, 1 Nb at 1.89 Å, 1 Na at 2.67 Å
O ×6 at 0.4706 0.3114 0.3532; neighbours 1 Si at 1.66 Å, 1 Nb at 1.95 Å, 1 Na at 2.77 Å
O ×6 at 0.3741 0.4871 0.4328; neighbours 1 Si at 1.58 Å, 3 Na at 2.36–2.63 Å, 1 Ca at 2.40 Å
O ×6 at 0.2904 0.8158 0.5903; neighbours 1 Si at 1.63 Å, 1 Nb at 2.09 Å, 3 Na at 2.31–2.89 Å
O ×6 at 0.0294 0.8295 0.7449; neighbours 1 Si at 1.58 Å, 1 Ca at 2.26 Å, 3 Na at 2.37–2.47 Å
O ×6 at 0.9781 0.1553 0.9157; neighbours 1 Si at 1.64 Å, 1 Nb at 2.02 Å, 3 Na at 2.54–2.56 Å
O ×6 at 0.6214 0.1346 0.0678; neighbours 1 Si at 1.65 Å, 1 Nb at 2.02 Å, 2 Na at 2.30–2.65 Å
O ×6 at 0.6453 0.4897 0.2486; neighbours 1 Si at 1.66 Å, 1 Nb at 2.02 Å, 3 Na at 2.40–2.60 Å
Volume 781.9 Å³ per formula unit, formation energy −177.82 eV per formula unit

Na9CaNb5Si9O36
Space group P1 (No. 1), 120 atoms in the conventional cell
Cell: a = 8.943 Å, b = 12.801 Å, c = 15.514 Å, α = 114.13 °, β = 106.58 °, γ = 90.43 °
Na: neighbours 5 to 9 O at 2.27–3.04 Å
Ca: neighbours 6 O at 2.21–2.35 Å
Nb: neighbours 6 O at 1.86–2.11 Å
Si: neighbours 4 O at 1.57–1.69 Å
O: neighbours 1 Si at 1.57–1.69 Å, 0 to 1 Nb at 1.86–2.11 Å, 0 to 3 Na at 2.27–3.04 Å, 0 to 1 Ca at 2.21–2.35 Å
Volume 768.9 Å³ per formula unit, formation energy −172.10 eV per formula unit